## Crystal structure (computed, from a machine-learned potential, ±0.03 eV per atom)

### LiC2NS2O5F6
Space group P-1 (No. 2), 136 atoms in the conventional cell
Cell: a = 9.226 Å, b = 11.202 Å, c = 17.957 Å, α = 100.70 °, β = 90.05 °, γ = 102.22 °
Li: neighbours 4 to 5 O at 1.88–2.46 Å
C: neighbours 3 F at 1.32 Å, 1 S at 1.83 Å
S: neighbours 2 O at 1.43–1.45 Å, 1 N at 1.55–1.57 Å, 1 C at 1.83 Å
N: neighbours 2 S at 1.55–1.57 Å
O: neighbours 0 to 1 S at 1.43–1.45 Å, 0 to 2 Li at 1.88–2.46 Å, 0 to 1 O at 1.20 Å
F: neighbours 1 C at 1.32 Å
Volume 222.6 Å³ per formula unit, formation energy -22.70 eV per formula unit